Na3Li3N2 polymorphs (calculated, from a machine-learned potential, ±1.2 kcal/mol)

1) P2, 123.7 Å³ per formula unit, energy above the lowest 0.0 kcal/mol
   Na: 3 N at 2.49–2.56 Å
   Na: 2 N at 2.54 Å
   Li: 2 N at 1.90 Å
   Li: 2 N at 1.92 Å
   N: 3 Li at 1.90–1.92 Å, 4 Na at 2.49–2.56 Å
2) Pm, 122.3 Å³ per formula unit, energy above the lowest 33.9 kcal/mol
   Na: 5 N at 2.67–2.87 Å
   Na: 5 N at 2.65–2.78 Å
   Na: 1 N at 2.38 Å
   Li: 1 N at 1.86 Å
   Li: 4 N at 2.12–2.17 Å
   Li: 4 N at 2.11–2.17 Å
   N: 4 Li at 2.17 Å, 6 Na at 2.38–2.87 Å
   N: 5 Li at 1.86–2.12 Å, 5 Na at 2.67–2.78 Å